Lowest-energy products of mixtures of solids, 0 K (computed, machine-learned potential)

SiSe2 + K2Se: no products of lower energy found
HoCl3 + Ru: no products of lower energy found
Ta2O5 + As2O3: no products of lower energy found
ZnSe + MoSe2: no products of lower energy found

Polymorphs of Li10SiP2Se12 (±7 meV/atom)

1) P4_2mc, 542.5 Å³ per formula unit, relative energy 11 meV/atom; a = 9.117 Å, c = 13.053 Å
   Li: 4 to 6 Se at 2.47–3.08 Å
   Si: 4 Se at 2.27–2.30 Å
   P: 4 Se at 2.18–2.22 Å
   Se: 0 to 1 P at 2.18–2.22 Å, 3 to 5 Li at 2.47–3.08 Å, 0 to 1 Si at 2.27–2.30 Å

2) P1, 548.6 Å³ per formula unit, relative energy 0 meV/atom; a = 8.778 Å, b = 9.326 Å, c = 13.416 Å, α = 92.4 °, β = 90.6 °, γ = 90.4 °
   Li: 4 to 6 Se at 2.44–3.14 Å
   Si: 4 Se at 2.25–2.30 Å
   P: 4 Se at 2.17–2.22 Å
   Se: 0 to 1 P at 2.17–2.22 Å, 2 to 5 Li at 2.44–3.14 Å, 0 to 1 Si at 2.25–2.30 Å

Bond lengths by coordination number

{"bond": "Si–Se", "neighbours": "4", "average length, median (Å)": "2.26", "average length, middle 80% (Å)": "2.25–2.29", "crystals": "71", "example": "ZnCu2SiSe4"}
{"bond": "Ge–Se", "neighbours": "4", "average length, median (Å)": "2.35", "average length, middle 80% (Å)": "2.33–2.38", "crystals": "116", "example": "Tb6Ge3Se14"}
{"bond": "Sn–Se", "neighbours": "4", "average length, median (Å)": "2.53", "average length, middle 80% (Å)": "2.50–2.55", "crystals": "126", "example": "K2ZnSn2Se6"}
{"bond": "Pb–Se", "neighbours": "4", "average length, median (Å)": "2.78", "average length, middle 80% (Å)": "2.55–2.82", "crystals": "10", "example": "Cu3PbCrSe4"}

Lowest-energy products of mixtures of solids, 0 K

SiSe2 + Pm2Se3: no products of lower energy found
2 Yb2S3 + Os -> OsS2 + 4 YbS   -6 ± 40 kJ/mol

SiSe2 + 4 Ni -> 2 NiSe + Ni2Si   -39 ± 6 kcal/mol
EuTe + Ba -> Eu + BaTe   -5 ± 3 kcal/mol
4 PuTe2 + 8 Cs2Te -> 3 Cs5Te3 + CsTe + 2 Pu2Te3   -18 ± 20 kcal/mol
PtO2 + H2O: no products of lower energy found
PaBr5 + PrBr3: no products of lower energy found
Gd2Se3 + 2 Pr -> Gd + GdSe + 2 PrSe   -44 ± 6 kcal/mol
AcI3 + Bi: no products of lower energy found
3 PdF4 + 4 Sm -> 3 Pd + 4 SmF3   -1226 ± 9 kcal/mol
3 PtTe2 + 7 Mg -> MgPt3 + 6 MgTe   -266 ± 14 kcal/mol
SrBr2 + BBr3: no products of lower energy found

Polymorphs of SiSe2

A) P2_1/c, 79.7 Å³ per formula unit, relative energy 0 meV/atom
   Si: 4 Se at 2.27 Å
   Si: 4 Se at 2.27 Å
   Se: 2 Si at 2.27 Å
   Se: 2 Si at 2.27 Å
   Se: 2 Si at 2.28 Å
   Se: 2 Si at 2.27 Å
B) Ibam, 100.3 Å³ per formula unit, relative energy 776 meV/atom
   Si: 2 Se at 2.06 Å
   Se: 1 Si at 2.06 Å
C) Ibam, 88.3 Å³ per formula unit, relative energy 23 meV/atom
   Si: 4 Se at 2.27 Å
   Se: 2 Si at 2.27 Å
D) Ibam, 82.8 Å³ per formula unit, relative energy 9 meV/atom
   Si: 4 Se at 2.27 Å
   Se: 2 Si at 2.27 Å